## Relaxed crystal structures (calculated, ±0.07 eV per atom)

Li3Fe4B4O12
Space group Pc (No. 7), 46 atoms in the conventional cell
Cell: a = 5.148 Å, b = 8.927 Å, c = 11.114 Å, β = 116.62 °
Li ×2 at 0.4959 0.7657 0.8383
Li ×2 at 0.4503 0.7541 0.1025
Li ×2 at 0.0001 0.2549 0.8339
Fe ×2 at 0.9687 0.9359 0.1211
Fe ×2 at 0.5445 0.9061 0.3729
Fe ×2 at 0.0231 0.4047 0.3656
Fe ×2 at 0.4516 0.5912 0.6159
B ×2 at 0.4674 0.9170 0.6240
B ×2 at 0.0468 0.0829 0.3779
B ×2 at 0.5277 0.4213 0.8642
B ×2 at 0.9532 0.4155 0.6229
O ×2 at 0.3486 0.7854 0.6408
O ×2 at 0.8060 0.9103 0.9015
O ×2 at 0.2124 0.7895 0.8967
O ×2 at 0.1234 0.9501 0.3391
O ×2 at 0.3819 0.0517 0.6569
O ×2 at 0.6704 0.9139 0.5772
O ×2 at 0.6572 0.2961 0.8495
O ×2 at 0.8459 0.4554 0.1551
O ×2 at 0.1740 0.4293 0.5829
O ×2 at 0.8511 0.2801 0.6352
O ×2 at 0.3160 0.4153 0.9113
O ×2 at 0.5959 0.5597 0.8279
Volume 228.3 Å³ per formula unit, formation energy -50.92 eV per formula unit

VBr2O
Space group Imm2 (No. 44), 8 atoms in the conventional cell
Cell: a = 3.570 Å, b = 12.577 Å, c = 3.792 Å
V ×2 at 0.0000 0.0000 0.9405
Br ×4 at 0.0000 0.3604 0.5232
O ×2 at 0.5000 0.5000 0.0138
Volume 85.1 Å³ per formula unit, formation energy -6.20 eV per formula unit

KMnCl3O2
Space group P-1 (No. 2), 14 atoms in the conventional cell
Cell: a = 6.298 Å, b = 6.546 Å, c = 8.535 Å, α = 80.00 °, β = 71.67 °, γ = 70.27 °
K ×2 at 0.0604 0.1545 0.1843
Mn ×2 at 0.6614 0.7251 0.3121
Cl ×2 at 0.7278 0.1657 0.5520
Cl ×2 at 0.6040 0.0476 0.1704
Cl ×2 at 0.0562 0.6501 0.1562
O ×2 at 0.2616 0.3194 0.5234
O ×2 at 0.6386 0.5312 0.2356
Volume 156.8 Å³ per formula unit, formation energy -8.54 eV per formula unit

TbThRe4
Space group P-3m1 (No. 164), 12 atoms in the conventional cell
Cell: a = 5.415 Å, c = 8.985 Å
Tb ×2 at 0.6667 0.3333 0.4384
Th ×2 at 0.3333 0.6667 0.9379
Re ×1 at 0.0000 0.0000 0.5000
Re ×1 at 0.0000 0.0000 0.0000
Re ×6 at 0.6603 0.8302 0.2563
Volume 114.1 Å³ per formula unit, formation energy -0.72 eV per formula unit

K3NdBr6
Space group Fm-3m (No. 225), 40 atoms in the conventional cell
Cell: a = 11.730 Å
K ×8 at 0.2500 0.7500 0.2500
K ×4 at 0.5000 0.0000 0.0000
Nd ×4 at 0.0000 0.0000 0.0000
Br ×24 at 0.2411 0.0000 0.0000
Volume 403.5 Å³ per formula unit, formation energy -19.67 eV per formula unit

CoMoO4
Space group P2/c (No. 13), 12 atoms in the conventional cell
Cell: a = 4.639 Å, b = 5.674 Å, c = 4.887 Å, β = 90.62 °
Co ×2 at 0.5000 0.3273 0.2500
Mo ×2 at 0.0000 0.8142 0.2500
O ×4 at 0.7435 0.6223 0.3998
O ×4 at 0.7818 0.8928 0.9343
Volume 64.3 Å³ per formula unit, formation energy -10.79 eV per formula unit

CeNiCuSi2
Space group I-4m2 (No. 119), 10 atoms in the conventional cell
Cell: a = 4.049 Å, c = 9.693 Å
Ce ×2 at 0.0000 0.5000 0.2500
Cu ×2 at 0.5000 0.5000 0.5000
Si ×4 at 0.5000 0.0000 0.3745
Ni ×2 at 0.0000 0.0000 0.5000
Volume 79.5 Å³ per formula unit, formation energy -3.70 eV per formula unit

KCO3
Space group P2_1/c (No. 14), 20 atoms in the conventional cell
Cell: a = 4.397 Å, b = 5.513 Å, c = 14.112 Å, β = 107.50 °
K ×4 at 0.3317 0.6362 0.6198
C ×4 at 0.7513 0.1479 0.6177
O ×4 at 0.6107 0.1259 0.6840
O ×4 at 0.8094 0.3451 0.5835
O ×4 at 0.8236 0.9422 0.5881
Volume 81.6 Å³ per formula unit, formation energy -7.51 eV per formula unit